Crystal structures of MgFe2O3 (calculated, ±7 meV/atom)

A) I4/mmm, 58.0 Å³ per formula unit, relative energy 6 meV/atom; a = 3.009 Å, c = 12.812 Å
   Mg (0.000, 0.000, 0.000): 6 O at 2.10–2.13 Å
   Fe (0.000, 0.000, 0.332): 6 O at 2.13–2.16 Å
   O (0.000, 0.000, 0.500): 4 Mg at 2.13 Å, 2 Fe at 2.15 Å
   O (0.500, 0.500, 0.336): 1 Mg at 2.10 Å, 5 Fe at 2.13–2.16 Å
B) C2/c, 58.3 Å³ per formula unit, relative energy 0 meV/atom; a = 13.328 Å, b = 3.004 Å, c = 5.990 Å, β = 103.3 °
   Mg (0.500, 0.497, 0.750): 6 O at 2.11 Å
   Fe (0.333, 0.998, 0.913): 6 O at 2.04–2.20 Å
   O (0.500, 0.000, 0.500): 4 Mg at 2.11 Å, 2 Fe at 2.17 Å
   O (0.337, 0.534, 0.666): 5 Fe at 2.04–2.20 Å, 1 Mg at 2.12 Å

* * *

Crystal structures of Mg2FeO4

a) Fd-3m, 71.6 Å³ per formula unit, energy above the lowest 35 meV/atom
   Mg: 6 O at 2.06 Å
   Fe: 4 O at 1.82 Å
   O: 1 Fe at 1.82 Å, 3 Mg at 2.06 Å

b) P2_1/c, 70.0 Å³ per formula unit, energy above the lowest 0 meV/atom
   Mg: 6 O at 1.97–2.31 Å
   Mg: 6 O at 2.03–2.14 Å
   Fe: 6 O at 1.77–2.22 Å
   O: 2 Fe at 2.02–2.04 Å, 3 Mg at 2.09–2.14 Å
   O: 1 Fe at 1.77 Å, 3 Mg at 1.97–2.31 Å
   O: 2 Fe at 1.79–2.22 Å, 2 Mg at 1.99–2.11 Å
   O: 1 Fe at 1.96 Å, 4 Mg at 2.01–2.14 Å

* * *

Crystal structures of MgFeO2 (±0.6 kcal/mol)

1) P-1, 48.6 Å³ per formula unit, energy above the lowest 18.6 kcal/mol
   Mg: 4 O at 1.92–2.01 Å
   Mg: 5 O at 1.96–2.16 Å
   Fe: 3 O at 1.88–1.92 Å
   Fe: 5 O at 1.96–2.36 Å
   O: 3 Fe at 1.90–2.36 Å, 1 Mg at 2.01 Å
   O: 2 Fe at 1.88–1.99 Å, 2 Mg at 2.03–2.11 Å
   O: 4 Mg at 1.92–2.09 Å
   O: 3 Fe at 1.96–2.20 Å, 2 Mg at 2.01–2.16 Å
2) P-1, 38.3 Å³ per formula unit, energy above the lowest 0.0 kcal/mol
   Mg: 6 O at 2.09–2.11 Å
   Mg: 6 O at 2.08–2.13 Å
   Fe: 6 O at 2.06–2.20 Å
   Fe: 6 O at 2.05–2.21 Å
   O: 3 Fe at 2.06–2.18 Å, 3 Mg at 2.09 Å
   O: 5 Fe at 2.05–2.20 Å, 1 Mg at 2.10 Å
   O: 5 Mg at 2.09 Å, 1 Fe at 2.20 Å
   O: 3 Fe at 2.07–2.21 Å, 3 Mg at 2.08–2.13 Å

* * *

Relaxed crystal structures (±3 kJ/mol per atom)

### MgFe4O9
Space group P1 (No. 1), 28 atoms in the conventional cell
Cell: a = 4.984 Å, b = 7.480 Å, c = 8.224 Å, α = 78.90 °, β = 78.06 °, γ = 84.60 °
Mg ×1 at 0.7855 0.4627 0.9813; neighbours 7 O at 2.01–2.41 Å
Mg ×1 at 0.2137 0.0382 0.5187; neighbours 7 O at 2.01–2.42 Å
Fe ×1 at 0.2437 0.8423 0.2152; neighbours 6 O at 1.76–1.96 Å
Fe ×1 at 0.7307 0.0821 0.2059; neighbours 7 O at 1.90–2.58 Å
Fe ×1 at 0.4747 0.5858 0.7066; neighbours 5 O at 1.78–1.90 Å
Fe ×1 at 0.6943 0.2580 0.5693; neighbours 6 O at 1.74–2.08 Å
Fe ×1 at 0.3123 0.2435 0.9260; neighbours 6 O at 1.74–1.99 Å
Fe ×1 at 0.2676 0.4133 0.2946; neighbours 6 O at 1.88–2.33 Å
Fe ×1 at 0.7569 0.6557 0.2860; neighbours 6 O at 1.76–1.93 Å
Fe ×1 at 0.5261 0.9167 0.7960; neighbours 5 O at 1.78–1.90 Å
O ×1 at 0.4447 0.9895 0.0104; neighbours 4 Fe at 1.90–2.58 Å
O ×1 at 0.5666 0.5132 0.4914; neighbours 3 Fe at 1.90–1.98 Å
O ×1 at 0.8216 0.0272 0.6495; neighbours 2 Fe at 1.83–1.85 Å, 1 Mg at 2.03 Å
O ×1 at 0.0442 0.6747 0.3854; neighbours 3 Fe at 1.82–2.33 Å
O ×1 at 0.0383 0.3040 0.4927; neighbours 2 Fe at 1.74–1.88 Å, 1 Mg at 2.09 Å
O ×1 at 0.0647 0.0251 0.3056; neighbours 2 Fe at 1.76–1.98 Å, 1 Mg at 2.06 Å
O ×1 at 0.1744 0.4707 0.8444; neighbours 2 Fe at 1.83–1.85 Å, 1 Mg at 2.03 Å
O ×1 at 0.9583 0.8241 0.1145; neighbours 3 Fe at 1.82–2.32 Å
O ×1 at 0.9714 0.1975 0.0113; neighbours 2 Fe at 1.74–1.90 Å, 1 Mg at 2.10 Å
O ×1 at 0.9345 0.4731 0.1943; neighbours 2 Fe at 1.76–1.98 Å, 1 Mg at 2.06 Å
O ×1 at 0.4443 0.2964 0.1007; neighbours 3 Fe at 1.82–2.21 Å, 1 Mg at 2.15 Å
O ×1 at 0.6423 0.3611 0.7869; neighbours 3 Fe at 1.87–2.04 Å, 1 Mg at 2.16 Å
O ×1 at 0.4748 0.6296 0.1715; neighbours 3 Fe at 1.89–1.99 Å, 1 Mg at 2.41 Å
O ×1 at 0.6787 0.6916 0.8308; neighbours 2 Fe at 1.78–1.90 Å, 1 Mg at 2.01 Å
O ×1 at 0.3223 0.8108 0.6708; neighbours 2 Fe at 1.78–1.90 Å, 1 Mg at 2.01 Å
O ×1 at 0.3473 0.1403 0.7239; neighbours 3 Fe at 1.87–2.08 Å, 1 Mg at 2.22 Å
O ×1 at 0.5261 0.8667 0.3299; neighbours 3 Fe at 1.89–1.98 Å, 1 Mg at 2.42 Å
O ×1 at 0.5400 0.2062 0.3867; neighbours 3 Fe at 1.94–2.10 Å, 1 Mg at 2.13 Å
Volume 147.0 Å³ per formula unit, formation energy -1962 kJ/mol

### MgFe2O4
Space group Cmcm (No. 63), 28 atoms in the conventional cell
Cell: a = 2.869 Å, b = 9.555 Å, c = 9.756 Å
Mg ×4 at 0.0000 0.1151 0.7500; neighbours 6 O at 2.04–2.22 Å
Fe ×8 at 0.5000 0.1316 0.4249; neighbours 6 O at 1.93–2.07 Å
O ×8 at 0.5000 0.7727 0.3847; neighbours 3 Fe at 2.01–2.07 Å, 2 Mg at 2.22 Å
O ×4 at 0.0000 0.0000 0.5000; neighbours 4 Fe at 2.04 Å
O ×4 at 0.5000 0.0371 0.2500; neighbours 2 Fe at 1.93 Å, 2 Mg at 2.04 Å
Volume 66.9 Å³ per formula unit, formation energy -1387 kJ/mol

* * *

Relaxed crystal structures (±0.05 eV per atom)

Mg7FeVMo15O56
Space group P1 (No. 1), 80 atoms in the conventional cell
Cell: a = 8.320 Å, b = 9.082 Å, c = 15.885 Å, α = 90.01 °, β = 97.10 °, γ = 90.19 °
Mg: neighbours 6 O at 2.01–2.12 Å
V: neighbours 4 O at 1.62–1.87 Å
Fe: neighbours 6 O at 1.94–2.03 Å
Mo: neighbours 4 to 5 O at 1.69–2.73 Å
O: neighbours 0 to 2 Mo at 1.69–2.73 Å, 0 to 2 Mg at 2.01–2.12 Å, 0 to 1 V at 1.62–1.87 Å, 0 to 1 Fe at 1.94–2.03 Å
Volume 1191.0 Å³ per formula unit, formation energy -175.76 eV per formula unit

MgFeMoS4
Space group Imm2 (No. 44), 28 atoms in the conventional cell
Cell: a = 6.881 Å, b = 7.277 Å, c = 10.569 Å
Mg ×2 at 0.5000 0.5000 0.3940; neighbours 4 S at 2.35–2.42 Å
Mg ×2 at 0.0000 0.5000 0.1402; neighbours 4 S at 2.41 Å
Fe ×4 at 0.0000 0.7618 0.4876; neighbours 6 S at 2.43–2.61 Å
Mo ×4 at 0.2964 0.0000 0.2519; neighbours 6 S at 2.37–2.58 Å, 1 Mo at 2.80 Å
S ×4 at 0.5000 0.7385 0.2341; neighbours 2 Mo at 2.37 Å, 1 Mg at 2.42 Å, 1 Fe at 2.61 Å
S ×4 at 0.7529 0.0000 0.4810; neighbours 1 Mg at 2.42 Å, 2 Fe at 2.43 Å, 1 Mo at 2.45 Å
S ×4 at 0.0000 0.7839 0.2573; neighbours 1 Mg at 2.41 Å, 1 Fe at 2.44 Å, 2 Mo at 2.58 Å
S ×4 at 0.2805 0.0000 0.0210; neighbours 1 Mg at 2.35 Å, 1 Mo at 2.44 Å, 2 Fe at 2.46 Å
Volume 132.3 Å³ per formula unit, formation energy -5.63 eV per formula unit

Mg2FeMo3S8
Space group R3m (No. 160), 42 atoms in the conventional cell
Cell: a = 6.818 Å, c = 18.760 Å
Mg ×3 at 0.6667 0.3333 0.3073; neighbours 6 S at 2.48–2.60 Å
Mg ×3 at 0.0000 0.0000 0.1418; neighbours 4 S at 2.37–2.45 Å
Fe ×3 at 0.3333 0.6667 0.1425; neighbours 6 S at 2.45–2.56 Å
Mo ×9 at 0.2000 0.4001 0.3269; neighbours 6 S at 2.35–2.61 Å, 2 Mo at 2.73 Å
S ×3 at 0.6667 0.3333 0.0864; neighbours 3 Mo at 2.35 Å
S ×9 at 0.1671 0.3341 0.0643; neighbours 1 Fe at 2.45 Å, 2 Mg at 2.45–2.60 Å, 2 Mo at 2.56 Å
S ×9 at 0.4879 0.5121 0.2381; neighbours 2 Mo at 2.39 Å, 1 Mg at 2.48 Å, 1 Fe at 2.56 Å
S ×3 at 0.0000 0.0000 0.2681; neighbours 1 Mg at 2.37 Å, 3 Mo at 2.61 Å
Volume 251.7 Å³ per formula unit, formation energy -13.48 eV per formula unit

Mg2FeN2
Space group C2/m (No. 12), 20 atoms in the conventional cell
Cell: a = 10.155 Å, b = 4.218 Å, c = 6.409 Å, β = 117.95 °
Mg ×4 at 0.8292 0.5000 0.9289; neighbours 5 N at 2.12–2.48 Å
Mg ×4 at 0.9727 0.0000 0.7669; neighbours 4 N at 2.08–2.19 Å
Fe ×4 at 0.6349 0.0000 0.6176; neighbours 3 N at 1.89–1.96 Å, 1 Fe at 2.43 Å
N ×4 at 0.8201 0.0000 0.8972; neighbours 1 Fe at 1.89 Å, 5 Mg at 2.08–2.26 Å
N ×4 at 0.0216 0.5000 0.2853; neighbours 2 Fe at 1.89–1.96 Å, 4 Mg at 2.14–2.48 Å
Volume 60.6 Å³ per formula unit, formation energy -2.79 eV per formula unit

MgFe5N4
Space group P2_1/m (No. 11), 20 atoms in the conventional cell
Cell: a = 4.760 Å, b = 6.098 Å, c = 7.276 Å, β = 96.10 °
Mg ×2 at 0.2216 0.2500 0.2683; neighbours 4 N at 2.08–2.19 Å
Fe ×4 at 0.7500 0.4823 0.4037; neighbours 3 N at 1.87–2.03 Å, 2 Fe at 2.64 Å
Fe ×4 at 0.7547 0.4834 0.0408; neighbours 4 N at 1.90–1.98 Å, 3 Fe at 2.44–2.64 Å
Fe ×2 at 0.2143 0.7500 0.2676; neighbours 4 N at 1.97–2.04 Å
N ×4 at 0.4709 0.9856 0.2047; neighbours 4 Fe at 1.87–1.98 Å, 1 Mg at 2.08 Å
N ×2 at 0.9852 0.7500 0.4832; neighbours 5 Fe at 2.00–2.03 Å, 1 Mg at 2.15 Å
N ×2 at 0.9814 0.7500 0.0160; neighbours 5 Fe at 1.97–2.04 Å, 1 Mg at 2.19 Å
Volume 105.0 Å³ per formula unit, formation energy 0.02 eV per formula unit

MgFe10N8
Space group C2/m (No. 12), 38 atoms in the conventional cell
Cell: a = 17.589 Å, b = 3.093 Å, c = 8.056 Å, β = 116.13 °
Mg ×2 at 0.0000 0.5000 0.5000; neighbours 4 N at 2.26–2.29 Å
Fe ×4 at 0.2339 0.0000 0.1484; neighbours 3 N at 1.91–1.99 Å, 4 Fe at 2.56–2.64 Å
Fe ×4 at 0.4973 0.5000 0.1724; neighbours 3 N at 1.83–1.86 Å, 3 Fe at 2.60–2.63 Å
Fe ×4 at 0.3202 0.0000 0.5228; neighbours 5 N at 1.93–2.05 Å, 1 Fe at 2.52 Å
Fe ×4 at 0.3916 0.0000 0.8713; neighbours 5 N at 1.94–2.36 Å, 5 Fe at 2.52–2.64 Å
Fe ×4 at 0.3602 0.5000 0.2194; neighbours 3 N at 1.79–1.84 Å, 3 Fe at 2.56–2.60 Å
N ×4 at 0.1163 0.0000 0.9815; neighbours 5 Fe at 1.83–1.99 Å
N ×4 at 0.1991 0.0000 0.3483; neighbours 6 Fe at 1.96–2.36 Å
N ×4 at 0.3560 0.0000 0.3280; neighbours 4 Fe at 1.79–1.99 Å, 1 Mg at 2.29 Å
N ×4 at 0.0539 0.5000 0.2917; neighbours 4 Fe at 1.86–2.05 Å, 1 Mg at 2.26 Å
Volume 196.7 Å³ per formula unit, formation energy 2.23 eV per formula unit

Mg3FeN3
Space group Cmcm (No. 63), 28 atoms in the conventional cell
Cell: a = 8.095 Å, b = 9.165 Å, c = 4.309 Å
Mg ×8 at 0.7389 0.8807 0.2500; neighbours 5 N at 2.11–2.37 Å
Mg ×4 at 0.5000 0.6071 0.2500; neighbours 5 N at 2.11–2.31 Å
Fe ×4 at 0.5000 0.8203 0.7500; neighbours 3 N at 1.81 Å
N ×8 at 0.7159 0.8753 0.7500; neighbours 1 Fe at 1.82 Å, 5 Mg at 2.16–2.37 Å
N ×4 at 0.5000 0.6231 0.7500; neighbours 1 Fe at 1.81 Å, 5 Mg at 2.11–2.16 Å
Volume 79.9 Å³ per formula unit, formation energy -3.97 eV per formula unit

Mg9Fe2N8
Space group Cm (No. 8), 38 atoms in the conventional cell
Cell: a = 16.053 Å, b = 4.264 Å, c = 6.954 Å, β = 107.33 °
Mg ×2 at 0.4760 0.0000 0.4679; neighbours 3 N at 1.98–2.27 Å
Mg ×2 at 0.4577 0.5000 0.7862; neighbours 5 N at 2.14–2.41 Å
Mg ×2 at 0.0461 0.0000 0.2155; neighbours 5 N at 2.13–2.39 Å
Mg ×2 at 0.1673 0.5000 0.4406; neighbours 5 N at 2.10–2.37 Å
Mg ×2 at 0.3255 0.0000 0.5703; neighbours 5 N at 2.14–2.24 Å
Mg ×2 at 0.0895 0.5000 0.9431; neighbours 5 N at 2.09–2.58 Å
Mg ×2 at 0.4144 0.0000 0.0404; neighbours 5 N at 2.09–2.41 Å
Mg ×2 at 0.1649 0.0000 0.7415; neighbours 4 N at 2.14–2.32 Å
Mg ×2 at 0.3342 0.5000 0.2573; neighbours 4 N at 2.13–2.33 Å
Fe ×2 at 0.2933 0.5000 0.8100; neighbours 3 N at 1.77–1.84 Å
Fe ×2 at 0.2128 0.0000 0.1943; neighbours 3 N at 1.79–1.87 Å
N ×2 at 0.3959 0.5000 0.0192; neighbours 1 Fe at 1.84 Å, 5 Mg at 2.14–2.39 Å
N ×2 at 0.1090 0.0000 0.9857; neighbours 1 Fe at 1.86 Å, 5 Mg at 2.13–2.41 Å
N ×2 at 0.3212 0.5000 0.5817; neighbours 1 Fe at 1.77 Å, 5 Mg at 2.14–2.37 Å
N ×2 at 0.1809 0.0000 0.4203; neighbours 1 Fe at 1.79 Å, 5 Mg at 2.15–2.32 Å
N ×2 at 0.1764 0.5000 0.7534; neighbours 1 Fe at 1.80 Å, 4 Mg at 2.14–2.19 Å
N ×2 at 0.3349 0.0000 0.2698; neighbours 1 Fe at 1.87 Å, 5 Mg at 2.13–2.32 Å
N ×2 at 0.4631 0.0000 0.7445; neighbours 6 Mg at 2.00–2.41 Å
N ×2 at 0.0366 0.5000 0.2583; neighbours 6 Mg at 1.98–2.58 Å
Volume 227.2 Å³ per formula unit, formation energy -10.60 eV per formula unit

* * *

Relaxed crystal structures (±1.2 kcal/mol per atom)

Mg2Fe2O5
Space group Ima2 (No. 46), 36 atoms in the conventional cell
Cell: a = 13.657 Å, b = 5.197 Å, c = 5.279 Å
Mg ×8 at 0.6182 0.5032 0.9676; neighbours 5 O at 2.01–2.18 Å
Fe ×4 at 0.5000 0.5000 0.5092; neighbours 6 O at 1.92–2.10 Å
Fe ×4 at 0.7500 0.5236 0.4504; neighbours 4 O at 1.86–1.97 Å
O ×8 at 0.9540 0.7339 0.2534; neighbours 2 Fe at 1.92–1.99 Å, 2 Mg at 2.03–2.16 Å
O ×8 at 0.6410 0.3595 0.5842; neighbours 2 Fe at 1.86–2.10 Å, 2 Mg at 2.01–2.18 Å
O ×4 at 0.7500 0.6332 0.0941; neighbours 2 Fe at 1.94–1.97 Å, 2 Mg at 2.04 Å
Volume 93.7 Å³ per formula unit, formation energy -456 kcal/mol

---

Zn2SnO4
Space group Fd-3m (No. 227), 56 atoms in the conventional cell, origin choice 2
Cell: a = 8.607 Å
Zn ×16 at 0.0000 0.2500 0.7500; neighbours 6 O at 2.10 Å
Sn ×8 at 0.8750 0.3750 0.3750; neighbours 4 O at 1.96 Å
O ×32 at 0.7437 0.5063 0.5063; neighbours 1 Sn at 1.96 Å, 3 Zn at 2.10 Å
Volume 79.7 Å³ per formula unit, formation energy -289 kcal/mol

---

Ca9Zn4Sb9
Space group Pbam (No. 55), 44 atoms in the conventional cell
Cell: a = 12.353 Å, b = 21.684 Å, c = 4.507 Å
Ca ×2 at 0.5000 0.5000 0.5000; neighbours 6 Sb at 3.22–3.30 Å, 2 Zn at 3.56 Å, 6 Ca at 4.06–4.21 Å
Ca ×4 at 0.3673 0.3635 0.0000; neighbours 6 Sb at 3.13–3.65 Å, 4 Zn at 3.15–3.48 Å, 5 Ca at 3.84–4.07 Å
Ca ×4 at 0.0638 0.4085 0.0000; neighbours 6 Sb at 3.10–3.65 Å, 2 Zn at 3.15 Å, 5 Ca at 3.81–4.27 Å
Ca ×4 at 0.1244 0.2364 0.0000; neighbours 6 Sb at 3.15–3.34 Å, 2 Zn at 3.71 Å, 5 Ca at 3.81–4.19 Å
Ca ×4 at 0.2888 0.1030 0.5000; neighbours 6 Sb at 3.20–3.44 Å, 2 Zn at 3.23–3.67 Å, 5 Ca at 4.08–4.21 Å
Zn ×4 at 0.2233 0.4542 0.5000; neighbours 4 Sb at 2.67–2.93 Å, 6 Ca at 3.15–3.56 Å
Zn ×4 at 0.3863 0.2627 0.5000; neighbours 4 Sb at 2.68–2.83 Å, 5 Ca at 3.15–3.71 Å
Sb ×2 at 0.0000 0.5000 0.5000; neighbours 2 Zn at 2.93 Å, 6 Ca at 3.10–3.44 Å
Sb ×4 at 0.1947 0.0058 0.0000; neighbours 2 Zn at 2.71 Å, 6 Ca at 3.18–3.65 Å
Sb ×4 at 0.3815 0.1956 0.0000; neighbours 2 Zn at 2.68 Å, 6 Ca at 3.19–3.65 Å
Sb ×4 at 0.0417 0.1466 0.5000; neighbours 1 Zn at 2.75 Å, 6 Ca at 3.13–3.22 Å
Sb ×4 at 0.1927 0.3322 0.5000; neighbours 2 Zn at 2.67–2.83 Å, 6 Ca at 3.18–3.22 Å
Volume 603.7 Å³ per formula unit, formation energy -472 kcal/mol

* * *

Relaxed crystal structure (±3 kJ/mol per atom)

### Mg3Fe2O7
Space group Cmc2_1 (No. 36), 48 atoms in the conventional cell
Cell: a = 17.099 Å, b = 5.014 Å, c = 5.375 Å
Mg ×4 at 0.0000 0.7349 0.6721; neighbours 8 O at 2.05–2.57 Å
Mg ×8 at 0.3086 0.2425 0.8337; neighbours 6 O at 2.01–2.22 Å
Fe ×8 at 0.1043 0.2488 0.7543; neighbours 6 O at 1.83–2.11 Å
O ×8 at 0.2950 0.8702 0.7043; neighbours 1 Fe at 1.85 Å, 3 Mg at 2.01–2.08 Å
O ×8 at 0.3680 0.5485 0.0654; neighbours 2 Fe at 1.86–2.01 Å, 3 Mg at 2.05–2.57 Å
O ×8 at 0.4222 0.0561 0.9170; neighbours 2 Fe at 1.83–2.11 Å, 3 Mg at 2.08–2.40 Å
O ×4 at 0.0000 0.1203 0.7984; neighbours 2 Fe at 1.91 Å, 2 Mg at 2.05–2.14 Å
Volume 115.2 Å³ per formula unit, formation energy -2510 kJ/mol